Relaxed crystal structure (computed, from a machine-learned potential, ±3 kJ/mol per atom)

NaSmGeO4
Space group Pnma (No. 62), 28 atoms in the conventional cell
Cell: a = 11.567 Å, b = 6.578 Å, c = 5.278 Å
Na ×4; neighbours 6 O at 2.40–2.51 Å
Sm ×4; neighbours 6 O at 2.26–2.40 Å
Ge ×4; neighbours 4 O at 1.73–1.78 Å
O ×4; neighbours 1 Ge at 1.74 Å, 1 Sm at 2.26 Å, 2 Na at 2.40 Å
O ×8; neighbours 1 Ge at 1.78 Å, 2 Sm at 2.31–2.40 Å, 1 Na at 2.51 Å
O ×4; neighbours 1 Ge at 1.73 Å, 1 Sm at 2.34 Å, 2 Na at 2.40 Å
Volume 100.4 Å³ per formula unit, formation energy -1858 kJ/mol


Relaxed crystal structures (±0.03 eV/atom)

### NaTaGeO5
Space group C2/c (No. 15), 32 atoms in the conventional cell
Cell: a = 6.802 Å, b = 8.889 Å, c = 7.377 Å, β = 114.75 °
Na ×4 at 0.0000 0.6729 0.7500; neighbours 7 O at 2.31–2.70 Å
Ta ×4 at 0.0000 0.0000 0.0000; neighbours 6 O at 1.94–2.00 Å
Ge ×4 at 0.0000 0.6827 0.2500; neighbours 4 O at 1.74 Å
O ×4 at 0.0000 0.0676 0.2500; neighbours 2 Ta at 1.94 Å, 1 Na at 2.31 Å
O ×8 at 0.9003 0.2052 0.8869; neighbours 1 Ge at 1.75 Å, 1 Ta at 2.00 Å, 2 Na at 2.49–2.70 Å
O ×8 at 0.8047 0.5619 0.0876; neighbours 1 Ge at 1.74 Å, 1 Ta at 1.97 Å, 1 Na at 2.49 Å
Volume 101.3 Å³ per formula unit, formation energy -2.570 eV/atom

### NaTbGeO4
Space group Pnma (No. 62), 28 atoms in the conventional cell
Cell: a = 11.448 Å, b = 6.486 Å, c = 5.254 Å
Na ×4 at 0.5000 0.5000 0.0000; neighbours 6 O at 2.38–2.51 Å
Tb ×4 at 0.7219 0.2500 0.4991; neighbours 6 O at 2.23–2.36 Å
Ge ×4 at 0.4039 0.2500 0.4424; neighbours 4 O at 1.72–1.78 Å
O ×4 at 0.5452 0.2500 0.3215; neighbours 1 Ge at 1.74 Å, 1 Tb at 2.23 Å, 2 Na at 2.40 Å
O ×8 at 0.6718 0.5438 0.7090; neighbours 1 Ge at 1.78 Å, 2 Tb at 2.28–2.36 Å, 1 Na at 2.51 Å
O ×4 at 0.8913 0.2500 0.7307; neighbours 1 Ge at 1.72 Å, 1 Tb at 2.29 Å, 2 Na at 2.38 Å
Volume 97.5 Å³ per formula unit, formation energy -2.780 eV/atom

### Na2GeTeO6
Space group R3 (No. 146), 30 atoms in the conventional cell
Cell: a = 5.081 Å, c = 15.828 Å
Na ×3 at 0.6667 0.3333 0.4753; neighbours 6 O at 2.28–2.48 Å
Na ×3 at 0.3333 0.6667 0.5263; neighbours 6 O at 2.26–2.52 Å
Ge ×3 at 0.0000 0.0000 0.3382; neighbours 6 O at 1.88–1.93 Å, 3 Te at 2.94 Å
Te ×3 at 0.0000 0.0000 0.6622; neighbours 6 O at 1.91–1.93 Å, 3 Ge at 2.94 Å
O ×9 at 0.7125 0.6565 0.5984; neighbours 1 Te at 1.91 Å, 1 Ge at 1.93 Å, 2 Na at 2.26–2.48 Å
O ×9 at 0.2840 0.3376 0.4010; neighbours 1 Ge at 1.88 Å, 1 Te at 1.93 Å, 2 Na at 2.28–2.52 Å
Volume 117.9 Å³ per formula unit, formation energy -1.790 eV/atom

### Na2GeTeO6
Space group P-31c (No. 163), 20 atoms in the conventional cell
Cell: a = 5.076 Å, c = 10.553 Å
Na ×4 at 0.6667 0.3333 0.9620; neighbours 6 O at 2.27–2.51 Å
Ge ×2 at 0.3333 0.6667 0.7500; neighbours 6 O at 1.89 Å, 3 Te at 2.93 Å
Te ×2 at 0.0000 0.0000 0.2500; neighbours 6 O at 1.93 Å, 3 Ge at 2.93 Å
O ×12 at 0.9468 0.6618 0.1482; neighbours 1 Ge at 1.89 Å, 1 Te at 1.93 Å, 2 Na at 2.27–2.51 Å
Volume 117.7 Å³ per formula unit, formation energy -1.792 eV/atom

### Na3Ti2Ge3O12
Space group P1 (No. 1), 80 atoms in the conventional cell
Cell: a = 10.473 Å, b = 10.578 Å, c = 10.625 Å, α = 109.44 °, β = 109.45 °, γ = 108.97 °
Na: neighbours 7 to 8 O at 2.30–2.75 Å
Ti: neighbours 6 O at 1.83–2.20 Å
Ge: neighbours 4 O at 1.73–1.81 Å
O: neighbours 1 Ge at 1.73–1.81 Å, 1 Ti at 1.83–2.20 Å, 1 to 2 Na at 2.30–2.75 Å
Volume 228.1 Å³ per formula unit, formation energy -2.323 eV/atom

### Na2TiGeO5
Space group P4/nmm (No. 129), 18 atoms in the conventional cell, origin choice 2
Cell: a = 6.631 Å, c = 5.118 Å
Na ×4 at 0.0000 0.0000 0.0000; neighbours 6 O at 2.29–2.65 Å
Ti ×2 at 0.7500 0.7500 0.5741; neighbours 5 O at 1.70–1.99 Å
Ge ×2 at 0.7500 0.2500 0.5000; neighbours 4 O at 1.74 Å
O ×8 at 0.4656 0.7500 0.6955; neighbours 1 Ge at 1.74 Å, 1 Ti at 1.99 Å, 2 Na at 2.29 Å
O ×2 at 0.2500 0.2500 0.7579; neighbours 1 Ti at 1.70 Å, 4 Na at 2.65 Å
Volume 112.5 Å³ per formula unit, formation energy -2.511 eV/atom